Na2LiXF6 in Fm-3m (No. 225): X = Al, Ga and Tl (computed, machine-learned potential, ±0.7 kcal/mol per atom)

- Na2LiAlF6: a 7.468 Å, volume per formula unit 104.1 Å³, X–F distance 1.79 Å, formation energy -796 kcal/mol
- Na2LiGaF6: a 7.620 Å, volume per formula unit 110.6 Å³, X–F distance 1.86 Å, formation energy -702 kcal/mol
- Na2LiTlF6: a 8.135 Å, volume per formula unit 134.6 Å³, X–F distance 2.11 Å, formation energy -575 kcal/mol

---

Median bond lengths in relaxed crystals

- Na–F: neighbours 4, average length, median 2.24 Å, average length, middle 80% 2.16–2.32 Å, crystals 10, example Na3PdF6
- Na–F: neighbours 5, average length, median 2.28 Å, average length, middle 80% 2.24–2.38 Å, crystals 14, example Na2InAsF6
- Na–F: neighbours 6, average length, median 2.29 Å, average length, middle 80% 2.20–2.36 Å, crystals 294, example Na4Mn2P2O7F6
- Na–F: neighbours 7, average length, median 2.37 Å, average length, middle 80% 2.33–2.41 Å, crystals 30, example Na2NiInF7
- Na–F: neighbours 8, average length, median 2.43 Å, average length, middle 80% 2.39–2.58 Å, crystals 79, example NaCu2EuF8
- Na–F: neighbours 9, average length, median 2.48 Å, average length, middle 80% 2.44–2.52 Å, crystals 13, example NaNdF4
- Na–F: neighbours 12, average length, median 2.77 Å, average length, middle 80% 2.61–2.92 Å, crystals 31, example Na2CuAlF6

---

A2NaXF6, space group Fm-3m: distance from A to its nearest neighbours in Å

| A \ X | Pr | Nd | Tb | Er |
| --- | --- | --- | --- | --- |
| K | 3.15 | 3.14 |  |  |
| Rb | 3.18 | 3.17 | 3.13 | 3.10 |
| Cs | 3.23 | 3.22 | 3.19 | 3.17 |

---

Reactions of solids, 0 K

6 NaF + La2Te3 -> 3 Na2Te + 2 LaF3   -74 ± 50 kJ/mol
K2Se + CaCl2 -> 2 KCl + CaSe   -149 ± 17 kJ/mol
ZnCl2 + CdSe -> ZnSe + CdCl2   -7 ± 14 kJ/mol
3 CdCl2 + 2 LuI3 -> 3 CdI2 + 2 LuCl3   -225 ± 12 kJ/mol
2 RbF + CdCl2 -> 2 RbCl + CdF2   -68 ± 5 kJ/mol
YCl3 + LuI3 -> YI3 + LuCl3   -9 ± 6 kJ/mol
NaF + RbBr -> NaBr + RbF   52 ± 3 kJ/mol
2 NaF + BaBr2 -> 2 NaBr + BaF2   -24 ± 5 kJ/mol

---

Mixtures of solids and their lowest-energy products at 0 K

NaF + Cs: no products of lower energy found
PCl5 + ZrCl4: no products of lower energy found
CCl3 + GaCl3: no products of lower energy found
4 NdI3 + 3 Ce -> Nd + 3 CeNdI4   -76 ± 9 kcal/mol

---

NaF + LiF: no products of lower energy found
TiS2 + Ir2S3: no products of lower energy found
YbCl3 + Pt: no products of lower energy found
WBr6 + BiBr3: no products of lower energy found
Tm2O3 + Fe2O3 ⟶ 2 TmFeO3   -35 ± 16 kJ/mol
EuCl3 + RuCl3: no products of lower energy found